# Relaxed crystal structure (computed, machine-learned potential, ±0.7 kcal/mol per atom)

### LiHg2In4O8
Space group Cm (No. 8), 30 atoms in the conventional cell
Cell: a = 11.419 Å, b = 6.416 Å, c = 6.691 Å, β = 124.20 °
Li ×2; neighbours 3 O at 1.93–2.05 Å
In ×4; neighbours 6 O at 2.13–2.27 Å
In ×2; neighbours 6 O at 2.22–2.27 Å
In ×2; neighbours 6 O at 2.15–2.21 Å
Hg ×2; neighbours 4 O at 2.16–2.47 Å
Hg ×2; neighbours 4 O at 2.13–2.43 Å
O ×2; neighbours 1 Li at 1.93 Å, 3 In at 2.22–2.25 Å, 1 Hg at 2.47 Å
O ×4; neighbours 3 In at 2.17–2.23 Å, 1 Hg at 2.27 Å
O ×4; neighbours 1 Li at 2.05 Å, 3 In at 2.21–2.27 Å, 1 Hg at 2.43 Å
O ×2; neighbours 1 Hg at 2.13 Å, 3 In at 2.13–2.15 Å
O ×2; neighbours 3 In at 2.14 Å, 1 Hg at 2.16 Å
O ×2; neighbours 3 In at 2.16–2.22 Å, 1 Hg at 2.22 Å
Volume 202.7 Å³ per formula unit, formation energy −503 kcal/mol